Lowest-energy products of mixtures of solids, 0 K (computed)

NaI + Ti: no products of lower energy found
NiS + MnS: no products of lower energy found
HfTe2 + Y2Te3: no products of lower energy found
As2Te3 + CuTe: no products of lower energy found
TcI4 + HgI2: no products of lower energy found
SnBr4 + Ir: no products of lower energy found


Coordination of Na by I alone, 70 crystal sites

| neighbours | share |
| --- | --- |
| 6 | 99% |
| other | 1% |


Reaction energies between solids at 0 K

2 NaI + K2Te = Na2Te + 2 KI   -0.58 ± 0.2 eV
4 CsF + HfI4 = 4 CsI + HfF4   -6.39 ± 0.09 eV
ScF3 + LuN = ScN + LuF3   -0.58 ± 0.2 eV
BaBr2 + CdS = BaS + CdBr2   1.28 ± 0.11 eV


Lowest-energy products of mixtures of solids, 0 K

NaI + Ce: no products of lower energy found

MgTe + 2 K -> Mg + K2Te
Formation energies (kcal/mol): MgTe -50; K 0; Mg 0; K2Te -82.
ΔE = 1×(0) + 1×(-82) − 1×(-50) − 2×(0) = -32 ± 4 kcal/mol

SrTe + CaTe: no products of lower energy found

CaF2 + Ho: no products of lower energy found

3 GeCl4 + 10 Rh -> 4 RhCl3 + 3 Rh2Ge
Formation energies (kcal/mol): GeCl4 -131; Rh 0; RhCl3 -74; Rh2Ge -35.
ΔE = 4×(-74) + 3×(-35) − 3×(-131) − 10×(0) = -8 ± 11 kcal/mol

Dy2S3 + Na -> DyS + NaDyS2
Formation energies (kcal/mol): Dy2S3 -276.4; Na 0.0; DyS -105.6; NaDyS2 -196.9.
ΔE = 1×(-105.6) + 1×(-196.9) − 1×(-276.4) − 1×(0.0) ≈ -26 ± 5 kcal/mol